## Crystal structures (calculated, ±0.05 eV/atom)

### Mg14VBi
Space group Amm2 (No. 38), 32 atoms in the conventional cell
Cell: a = 10.335 Å, b = 6.272 Å, c = 11.005 Å
Mg ×2 at 0.0000 0.5000 0.6677
Mg ×2 at 0.0000 0.0000 0.6668
Mg ×4 at 0.5000 0.7510 0.4161
Mg ×4 at 0.0000 0.7517 0.4181
Mg ×8 at 0.2522 0.7436 0.5827
Mg ×4 at 0.2553 0.0000 0.3297
Mg ×4 at 0.2442 0.5000 0.3355
V ×2 at 0.5000 0.5000 0.6663
Bi ×2 at 0.5000 0.0000 0.6699
Volume 356.7 Å³ per formula unit, formation energy 0.055 eV/atom

### Rb2YInI6
Space group Fm-3m (No. 225), 40 atoms in the conventional cell
Cell: a = 12.453 Å
Rb ×8 at 0.2500 0.2500 0.7500
Y ×4 at 0.0000 0.0000 0.0000
In ×4 at 0.5000 0.0000 0.0000
I ×24 at 0.2391 0.0000 0.0000
Volume 482.7 Å³ per formula unit, formation energy -1.369 eV/atom
Same arrangement of atoms: K2CuPrI6, Cs2KPbF6, Ba2TbMoO6, K2AgAsF6

### Na3LaTi2Nb2O12
Space group C2 (No. 5), 40 atoms in the conventional cell
Cell: a = 7.649 Å, b = 7.914 Å, c = 7.764 Å, β = 90.13 °
Na ×2 at 0.5000 0.5042 0.0000
Na ×2 at 0.5000 0.9775 0.0000
Na ×2 at 0.5000 0.9720 0.5000
La ×2 at 0.5000 0.4872 0.5000
Ti ×4 at 0.7461 0.2350 0.7474
Nb ×4 at 0.2535 0.2379 0.7617
O ×4 at 0.2826 0.0068 0.7426
O ×4 at 0.2789 0.0093 0.2594
O ×4 at 0.2831 0.7525 0.9975
O ×4 at 0.2813 0.2633 0.4987
O ×4 at 0.5022 0.3020 0.7737
O ×4 at 0.4998 0.7226 0.7125
Volume 235.0 Å³ per formula unit, formation energy -3.016 eV/atom

### NaPm2Sn
Space group Fm-3m (No. 225), 16 atoms in the conventional cell
Cell: a = 7.619 Å
Na ×4 at 0.0000 0.5000 0.0000
Pm ×8 at 0.7500 0.7500 0.2500
Sn ×4 at 0.0000 0.5000 0.5000
Volume 110.6 Å³ per formula unit, formation energy -0.385 eV/atom
Same arrangement of atoms: Ti2NbPt, VOs2Si, BaSrEu2, Ta2MnOs

### Pr3Au
Space group P6_3/m (No. 176), 8 atoms in the conventional cell
Cell: a = 7.106 Å, c = 5.272 Å
Pr ×6 at 0.3534 0.0952 0.7500
Au ×2 at 0.6667 0.3333 0.2500
Volume 115.4 Å³ per formula unit, formation energy -0.347 eV/atom
Same arrangement of atoms: Nd3Au, Pr3Ag, Pm3Ag, Nd3Ag

### Mg2MnH24Cl6O12
Space group P31c (No. 159), 90 atoms in the conventional cell
Cell: a = 9.829 Å, c = 11.424 Å
Mg ×2 at 0.3333 0.6667 0.0000
Mg ×2 at 0.0000 0.0000 0.5975
Mn ×2 at 0.3333 0.6667 0.5012
H ×6 at 0.4511 0.4908 0.9079
H ×6 at 0.4684 0.6107 0.8151
H ×6 at 0.5347 0.9137 0.1147
H ×6 at 0.5355 0.7815 0.1850
H ×6 at 0.8715 0.1659 0.5240
H ×6 at 0.0301 0.2297 0.4578
H ×6 at 0.7065 0.8372 0.6878
H ×6 at 0.7949 0.9826 0.7711
Cl ×6 at 0.5066 0.6096 0.6337
Cl ×6 at 0.2533 0.4229 0.3764
O ×6 at 0.4518 0.5895 0.8988
O ×6 at 0.5257 0.8104 0.1051
O ×6 at 0.9443 0.1357 0.4927
O ×6 at 0.8059 0.9325 0.7018
Volume 477.9 Å³ per formula unit, formation energy -1.354 eV/atom

---

## V5Bi3 polymorphs (±5 kJ/mol)

a) I4/mcm, 150.5 Å³ per formula unit, energy above the lowest 104.2 kJ/mol
   V: 7 V at 2.35–3.82 Å, 6 Bi at 2.70–3.15 Å
   V: 10 V at 2.78–2.99 Å, 4 Bi at 2.84 Å
   Bi: 10 V at 2.70–3.02 Å, 2 Bi at 3.68 Å
   Bi: 2 Bi at 2.78 Å, 8 V at 3.15 Å

b) Pnma, 149.7 Å³ per formula unit, energy above the lowest 0.0 kJ/mol
   V: 6 V at 2.50–3.80 Å, 5 Bi at 2.85–2.95 Å
   V: 6 Bi at 2.80–2.96 Å, 5 V at 2.81–3.01 Å
   V: 7 V at 2.55–3.09 Å, 5 Bi at 2.80–2.83 Å
   V: 6 V at 2.50–3.80 Å, 5 Bi at 2.77–2.94 Å
   Bi: 8 V at 2.80–2.96 Å
   Bi: 9 V at 2.77–2.90 Å, 1 Bi at 3.44 Å

---

## Bi23V4O44 polymorphs (±7 meV/atom)

a) P1, 1129.1 Å³ per formula unit, relative energy 21 meV/atom; a = 11.542 Å, b = 11.589 Å, c = 11.718 Å, α = 60.5 °, β = 61.4 °, γ = 60.6 °
   V: 4 to 5 O at 1.66–2.05 Å
   Bi: 4 to 7 O at 2.03–2.91 Å
   O: 1 to 4 Bi at 2.03–2.91 Å, 0 to 2 V at 1.66–2.05 Å, 0 to 1 O at 1.50 Å
b) P1, 1111.3 Å³ per formula unit, relative energy 0 meV/atom; a = 11.367 Å, b = 11.401 Å, c = 11.553 Å, α = 93.5 °, β = 117.9 °, γ = 116.6 °
   V: 4 to 5 O at 1.66–1.98 Å
   Bi: 4 to 7 O at 2.05–2.92 Å
   O: 1 to 4 Bi at 2.05–2.92 Å, 0 to 1 V at 1.66–1.98 Å, 0 to 1 O at 1.48 Å

---

## MgBi4V2O11 polymorphs (±3 kcal/mol)

1) P1, 265.8 Å³ per formula unit, relative energy 0.0 kcal/mol
   Mg: 4 O at 1.94–2.02 Å
   V: 4 to 5 O at 1.70–2.12 Å
   Bi: 5 to 7 O at 2.09–2.90 Å
   O: 0 to 4 Bi at 2.09–2.90 Å, 0 to 2 V at 1.70–2.12 Å, 0 to 1 Mg at 1.94–2.02 Å
2) P1, 278.7 Å³ per formula unit, relative energy 7.6 kcal/mol
   Mg: 5 O at 2.00–2.07 Å
   V: 4 O at 1.68–1.91 Å
   Bi: 4 to 6 O at 2.08–2.92 Å
   O: 0 to 3 Bi at 2.08–2.92 Å, 0 to 1 Mg at 2.00–2.07 Å, 0 to 2 V at 1.68–1.91 Å

---

## Mg14VBi polymorphs (±10 kJ/mol)

a) Amm2, 356.7 Å³ per formula unit, energy above the lowest 8.4 kJ/mol
   Mg: 8 to 12 Mg at 3.06–3.22 Å, 0 to 2 Bi at 3.13–3.21 Å, 0 to 2 V at 3.10–3.17 Å
   V: 10 Mg at 3.10–3.17 Å, 2 Bi at 3.14 Å
   Bi: 10 Mg at 3.13–3.21 Å, 2 V at 3.14 Å

b) P-6m2, 356.9 Å³ per formula unit, energy above the lowest 0.0 kJ/mol
   Mg: 10 to 12 Mg at 3.07–3.23 Å, 0 to 2 V at 3.05–3.17 Å, 0 to 2 Bi at 3.17–3.22 Å
   V: 12 Mg at 3.05–3.17 Å
   Bi: 12 Mg at 3.17–3.22 Å

---

## BiVO4 polymorphs (±0.9 kcal/mol)

a) I4_1/a, 75.1 Å³ per formula unit, relative energy 0.4 kcal/mol; a = 5.094 Å, c = 11.579 Å; origin choice 2
   V (0.000, 0.750, 0.875): 4 O at 1.73 Å
   Bi (0.500, 0.250, 0.875): 8 O at 2.41–2.46 Å
   O (0.140, 0.499, 0.796): 1 V at 1.73 Å, 2 Bi at 2.41–2.46 Å
b) C2/m, 81.8 Å³ per formula unit, relative energy 4.3 kcal/mol; a = 8.038 Å, b = 8.185 Å, c = 5.282 Å, β = 109.7 °
   V (0.759, 0.500, 0.396): 4 O at 1.65–1.83 Å
   Bi (0.500, 0.781, 0.000): 8 O at 2.24–2.70 Å
   O (0.687, 0.174, 0.741): 1 V at 1.72 Å, 2 Bi at 2.38–2.58 Å
   O (0.632, 0.000, 0.238): 1 V at 1.83 Å, 2 Bi at 2.24 Å
   O (0.958, 0.000, 0.715): 1 V at 1.65 Å, 2 Bi at 2.70 Å
c) C2, 88.9 Å³ per formula unit, relative energy 8.1 kcal/mol; a = 7.611 Å, b = 5.366 Å, c = 5.203 Å, β = 123.2 °
   V (0.500, 0.862, 0.000): 4 O at 1.69–1.75 Å
   Bi (0.500, 0.421, 0.500): 6 O at 2.13–2.79 Å
   O (0.374, 0.689, 0.659): 1 V at 1.75 Å, 2 Bi at 2.13–2.79 Å
   O (0.694, 0.044, 0.040): 1 V at 1.69 Å, 1 Bi at 2.34 Å
d) I4_1/amd, 84.8 Å³ per formula unit, relative energy 2.0 kcal/mol; a = 7.276 Å, c = 6.405 Å; origin choice 2
   V (0.000, 0.750, 0.125): 4 O at 1.72 Å
   Bi (0.500, 0.750, 0.875): 8 O at 2.37–2.49 Å
   O (0.818, 0.250, 0.046): 1 V at 1.72 Å, 2 Bi at 2.37–2.49 Å
e) C2/c, 76.5 Å³ per formula unit, relative energy 0.1 kcal/mol; a = 7.225 Å, b = 11.653 Å, c = 5.062 Å, β = 134.1 °
   V (0.500, 0.632, 0.750): 4 O at 1.68–1.78 Å
   Bi (0.000, 0.637, 0.750): 8 O at 2.30–2.67 Å
   O (0.764, 0.948, 0.884): 1 V at 1.68 Å, 2 Bi at 2.53–2.67 Å
   O (0.151, 0.790, 0.141): 1 V at 1.78 Å, 2 Bi at 2.30–2.34 Å
f) Pbcn, 79.6 Å³ per formula unit, relative energy 0.0 kcal/mol; a = 5.039 Å, b = 11.907 Å, c = 5.308 Å
   V (0.000, 0.607, 0.250): 4 O at 1.66–1.81 Å
   Bi (0.000, 0.891, 0.250): 8 O at 2.27–2.69 Å
   O (0.241, 0.967, 0.582): 1 V at 1.81 Å, 2 Bi at 2.27–2.32 Å
   O (0.643, 0.807, 0.543): 1 V at 1.66 Å, 2 Bi at 2.58–2.69 Å